# Polymorphs of LiSm3BiRu4O14 (computed, from a machine-learned potential, ±7 meV/atom)

1) R3m, 273.8 Å³ per formula unit, relative energy 12 meV/atom; a = 7.341 Å, c = 17.603 Å
   Li: 4 O at 1.88–2.12 Å
   Sm: 8 O at 2.20–2.58 Å
   Bi: 8 O at 2.14–2.54 Å
   Ru: 6 O at 1.98–2.05 Å
   O: 0 to 1 Bi at 2.14–2.54 Å, 1 to 3 Sm at 2.20–2.58 Å, 0 to 1 Li at 1.88–2.12 Å, 0 to 2 Ru at 1.98–2.05 Å

2) Cm, 273.9 Å³ per formula unit, relative energy 12 meV/atom; a = 12.575 Å, b = 7.333 Å, c = 7.258 Å, β = 125.1 °
   Li: 4 O at 1.86–2.41 Å
   Sm: 8 O at 2.21–2.57 Å
   Bi: 8 O at 2.24–2.71 Å
   Ru: 6 O at 1.99–2.05 Å
   O: 1 to 3 Sm at 2.21–2.57 Å, 0 to 1 Bi at 2.24–2.71 Å, 0 to 1 Li at 1.86–2.41 Å, 0 to 2 Ru at 1.99–2.05 Å

3) R3m, 273.8 Å³ per formula unit, relative energy 0 meV/atom; a = 7.309 Å, c = 17.753 Å
   Li: 6 O at 2.12–2.15 Å
   Sm: 8 O at 2.22–2.52 Å
   Bi: 8 O at 2.25–2.55 Å
   Ru: 6 O at 1.97–2.05 Å
   O: 1 to 3 Sm at 2.22–2.52 Å, 0 to 1 Bi at 2.25–2.55 Å, 0 to 2 Ru at 1.97–2.05 Å, 0 to 1 Li at 2.12–2.15 Å


# Crystal structures (±0.05 eV per atom)

SmBiRu2O7
Space group Imma (No. 74), 44 atoms in the conventional cell
Cell: a = 7.205 Å, b = 7.281 Å, c = 10.244 Å
Sm ×4 at 0.0000 0.5000 0.0000
Bi ×4 at 0.2500 0.2500 0.7500
Ru ×4 at 0.2500 0.2500 0.2500
Ru ×4 at 0.5000 0.0000 0.0000
O ×16 at 0.2947 0.4564 0.1254
O ×4 at 0.5000 0.2500 0.3339
O ×4 at 0.5000 0.2500 0.9219
O ×4 at 0.5000 0.2500 0.6211
Volume 134.3 Å³ per formula unit, formation energy -18.93 eV per formula unit

---

Na4ScHfSi2PO12
Space group Cc (No. 9), 84 atoms in the conventional cell
Cell: a = 15.398 Å, b = 9.108 Å, c = 9.026 Å, β = 124.63 °
Na ×4 at 0.1760 0.9240 0.6140
Na ×4 at 0.0258 0.3804 0.2339
Na ×4 at 0.3172 0.4459 0.8898
Na ×4 at 0.2599 0.2468 0.5125
Hf ×4 at 0.1042 0.2516 0.6506
Sc ×4 at 0.3932 0.2547 0.3469
Si ×4 at 0.9987 0.0492 0.2513
Si ×4 at 0.1486 0.5983 0.5422
P ×4 at 0.3465 0.0998 0.9599
O ×4 at 0.3269 0.1364 0.1025
O ×4 at 0.4243 0.4489 0.2823
O ×4 at 0.5348 0.1570 0.4831
O ×4 at 0.1623 0.3685 0.8787
O ×4 at 0.0710 0.0582 0.7167
O ×4 at 0.9557 0.3397 0.5191
O ×4 at 0.2357 0.3234 0.2313
O ×4 at 0.4236 0.3421 0.5848
O ×4 at 0.3403 0.0656 0.4322
O ×4 at 0.2652 0.1761 0.7790
O ×4 at 0.0833 0.1480 0.4266
O ×4 at 0.1567 0.4196 0.5628
Volume 260.4 Å³ per formula unit, formation energy -64.10 eV per formula unit

---

Li2CoP2O7
Space group P-1 (No. 2), 48 atoms in the conventional cell
Cell: a = 4.974 Å, b = 8.837 Å, c = 11.848 Å, α = 98.55 °, β = 100.79 °, γ = 91.70 °
Li ×2 at 0.3205 0.6440 0.1325
Li ×2 at 0.8317 0.1509 0.1329
Li ×2 at 0.6792 0.8793 0.3448
Li ×2 at 0.1747 0.3807 0.3472
Co ×2 at 0.7381 0.7587 0.0134
Co ×2 at 0.7505 0.2498 0.4999
P ×2 at 0.6914 0.0396 0.8735
P ×2 at 0.1960 0.5402 0.8701
P ×2 at 0.8080 0.9467 0.6372
P ×2 at 0.3148 0.4467 0.6374
O ×2 at 0.8775 0.9815 0.7808
O ×2 at 0.3926 0.4823 0.7808
O ×2 at 0.9348 0.6038 0.1031
O ×2 at 0.4400 0.1019 0.0970
O ×2 at 0.3330 0.9129 0.3961
O ×2 at 0.8277 0.4142 0.3973
O ×2 at 0.6329 0.7983 0.6068
O ×2 at 0.1369 0.2988 0.6086
O ×2 at 0.4768 0.1455 0.8269
O ×2 at 0.9887 0.6435 0.8177
O ×2 at 0.0909 0.9302 0.6097
O ×2 at 0.5952 0.4287 0.6077
O ×2 at 0.9007 0.1261 0.9733
O ×2 at 0.3928 0.6255 0.9747
Volume 126.3 Å³ per formula unit, formation energy -28.96 eV per formula unit

---

Li3CuF4
Space group P6_3/mmc (No. 194), 16 atoms in the conventional cell
Cell: a = 2.833 Å, c = 19.712 Å
Li ×2 at 0.0000 0.0000 0.5000
Li ×4 at 0.3333 0.6667 0.8840
Cu ×2 at 0.3333 0.6667 0.2500
F ×4 at 0.0000 0.0000 0.1727
F ×4 at 0.3333 0.6667 0.4421
Volume 68.5 Å³ per formula unit, formation energy -21.38 eV per formula unit

---

Sr2CdHg
Space group Fm-3m (No. 225), 16 atoms in the conventional cell
Cell: a = 7.941 Å
Sr ×8 at 0.7500 0.7500 0.2500
Cd ×4 at 0.0000 0.0000 0.0000
Hg ×4 at 0.5000 0.0000 0.0000
Volume 125.2 Å³ per formula unit, formation energy -1.71 eV per formula unit

---

Sb2Te2O9
Space group P2_1/c (No. 14), 104 atoms in the conventional cell
Cell: a = 21.290 Å, b = 4.860 Å, c = 14.442 Å, β = 102.32 °
Sb ×4 at 0.1519 0.7977 0.1358
Sb ×4 at 0.3280 0.3166 0.4337
Sb ×4 at 0.9487 0.7056 0.7898
Sb ×4 at 0.4494 0.8397 0.1199
Te ×4 at 0.4120 0.6915 0.8182
Te ×4 at 0.7897 0.1497 0.6300
Te ×4 at 0.0579 0.1571 0.9381
Te ×4 at 0.7343 0.8339 0.3663
O ×4 at 0.7142 0.5775 0.9858
O ×4 at 0.4794 0.6413 0.3966
O ×4 at 0.0277 0.9993 0.2894
O ×4 at 0.6002 0.9080 0.5988
O ×4 at 0.7469 0.4424 0.5613
O ×4 at 0.1179 0.5892 0.5060
O ×4 at 0.3447 0.9017 0.8492
O ×4 at 0.9056 0.9472 0.1651
O ×4 at 0.5416 0.5434 0.2512
O ×4 at 0.7635 0.0297 0.8767
O ×4 at 0.8681 0.8935 0.7925
O ×4 at 0.8162 0.9739 0.4212
O ×4 at 0.6192 0.3299 0.8038
O ×4 at 0.2729 0.0882 0.3339
O ×4 at 0.0085 0.1137 0.0871
O ×4 at 0.9273 0.0964 0.3656
O ×4 at 0.2012 0.8532 0.7561
O ×4 at 0.6199 0.9168 0.9462
Volume 182.5 Å³ per formula unit, formation energy -16.64 eV per formula unit


### SmRu2B2
Space group Fddd (No. 70), 40 atoms in the conventional cell, origin choice 2
Cell: a = 6.523 Å, b = 8.984 Å, c = 9.833 Å
Sm ×8 at 0.3750 0.8750 0.3750; neighbours 6 B at 2.82–3.01 Å, 10 Ru at 2.99–3.57 Å, 4 Sm at 3.71 Å
B ×16 at 0.3750 0.0611 0.8750; neighbours 4 Ru at 2.05–2.15 Å, 3 Sm at 2.82–3.01 Å
Ru ×16 at 0.1250 0.6250 0.9879; neighbours 4 B at 2.05–2.15 Å, 3 Ru at 2.70–2.79 Å, 5 Sm at 2.99–3.57 Å
Volume 72.0 Å³ per formula unit, formation energy -2.42 eV per formula unit

### Cu5Bi2B4O14
Space group P-1 (No. 2), 25 atoms in the conventional cell
Cell: a = 3.453 Å, b = 9.066 Å, c = 10.099 Å, α = 68.66 °, β = 82.67 °, γ = 84.00 °
Cu ×1 at 0.0000 0.0000 0.0000; neighbours 4 O at 1.96 Å
Cu ×2 at 0.0437 0.1758 0.6516; neighbours 4 O at 1.93 Å
Cu ×1 at 0.5000 0.0000 0.5000; neighbours 4 O at 1.89–1.92 Å
Cu ×1 at 0.0000 0.5000 0.5000; neighbours 4 O at 1.95–2.01 Å
Bi ×2 at 0.5131 0.3556 0.8254; neighbours 6 O at 2.13–2.61 Å
B ×2 at 0.8718 0.7068 0.6677; neighbours 3 O at 1.36–1.39 Å
B ×2 at 0.5168 0.8674 0.8085; neighbours 3 O at 1.35–1.41 Å
O ×2 at 0.3672 0.6575 0.3820; neighbours 2 Cu at 1.93–1.95 Å, 1 Bi at 2.13 Å
O ×2 at 0.9481 0.8028 0.1656; neighbours 2 Cu at 1.93–1.96 Å, 2 Bi at 2.22 Å
O ×2 at 0.1017 0.1703 0.4597; neighbours 1 B at 1.36 Å, 2 Cu at 1.92–1.94 Å
O ×2 at 0.4391 0.8742 0.9410; neighbours 1 B at 1.35 Å, 1 Cu at 1.96 Å, 1 Bi at 2.53 Å
O ×2 at 0.4072 0.9907 0.6911; neighbours 1 B at 1.36 Å, 2 Cu at 1.89–1.94 Å
O ×2 at 0.9928 0.5551 0.6757; neighbours 1 B at 1.37 Å, 1 Cu at 2.01 Å, 2 Bi at 2.51–2.61 Å
O ×2 at 0.2822 0.2695 0.2067; neighbours 2 B at 1.39 Å
Volume 291.5 Å³ per formula unit, formation energy -41.69 eV per formula unit

### CuYbGaO4
Space group R3m (No. 160), 21 atoms in the conventional cell
Cell: a = 3.485 Å, c = 23.598 Å
Yb ×3 at 0.6667 0.3333 0.3363; neighbours 8 O at 2.20–3.05 Å
Ga ×3 at 0.6667 0.3333 0.5453; neighbours 5 O at 1.85–2.01 Å
Cu ×3 at 0.3333 0.6667 0.4550; neighbours 5 O at 1.91–2.04 Å
O ×3 at 0.3333 0.6667 0.3743; neighbours 1 Cu at 1.91 Å, 3 Yb at 2.20 Å
O ×3 at 0.6667 0.3333 0.6239; neighbours 1 Ga at 1.85 Å, 3 Yb at 2.28 Å
O ×3 at 0.3333 0.6667 0.5416; neighbours 3 Ga at 2.01 Å, 1 Cu at 2.04 Å, 1 Yb at 3.02 Å
O ×3 at 0.6667 0.3333 0.4656; neighbours 1 Ga at 1.88 Å, 3 Cu at 2.03 Å, 1 Yb at 3.05 Å
Volume 82.7 Å³ per formula unit, formation energy -16.17 eV per formula unit

### Li2MnSi4O10
Space group P2_12_12_1 (No. 19), 68 atoms in the conventional cell
Cell: a = 6.989 Å, b = 9.221 Å, c = 13.716 Å
Li ×4 at 0.6899 0.5883 0.3261; neighbours 3 O at 1.89–2.10 Å
Li ×4 at 0.9635 0.5916 0.0133; neighbours 4 O at 1.88–2.15 Å
Mn ×4 at 0.9855 0.6976 0.8205; neighbours 4 O at 2.03–2.14 Å
Si ×4 at 0.4869 0.5549 0.0176; neighbours 4 O at 1.58–1.65 Å
Si ×4 at 0.2550 0.5708 0.3660; neighbours 4 O at 1.59–1.64 Å
Si ×4 at 0.2776 0.5737 0.6756; neighbours 4 O at 1.60–1.65 Å
Si ×4 at 0.7178 0.5986 0.6346; neighbours 4 O at 1.58–1.66 Å
O ×4 at 0.2486 0.5690 0.2463; neighbours 2 Si at 1.64 Å
O ×4 at 0.1457 0.5519 0.5809; neighbours 2 Si at 1.60 Å
O ×4 at 0.0478 0.5017 0.8979; neighbours 1 Si at 1.59 Å, 2 Li at 1.88–2.10 Å, 1 Mn at 2.14 Å
O ×4 at 0.7925 0.4934 0.5444; neighbours 2 Si at 1.65 Å, 1 Li at 2.00 Å
O ×4 at 0.0611 0.4875 0.4046; neighbours 2 Si at 1.63 Å
O ×4 at 0.4920 0.5582 0.6312; neighbours 2 Si at 1.62 Å, 1 Li at 2.15 Å
O ×4 at 0.8128 0.5677 0.7371; neighbours 1 Si at 1.58 Å, 1 Li at 1.89 Å, 1 Mn at 2.05 Å
O ×4 at 0.4527 0.7203 0.0429; neighbours 1 Si at 1.58 Å, 1 Li at 1.90 Å, 1 Mn at 2.03 Å
O ×4 at 0.2456 0.7369 0.4009; neighbours 2 Si at 1.60 Å
O ×4 at 0.2204 0.7213 0.7289; neighbours 1 Si at 1.60 Å, 1 Li at 1.92 Å, 1 Mn at 2.08 Å
Volume 221.0 Å³ per formula unit, formation energy -49.26 eV per formula unit

### LiHoF2
Space group C2 (No. 5), 32 atoms in the conventional cell
Cell: a = 8.749 Å, b = 11.893 Å, c = 6.461 Å, β = 132.34 °
Li ×4 at 0.1969 0.0997 0.0686; neighbours 2 F at 1.80–1.88 Å
Li ×4 at 0.6220 0.3968 0.3925; neighbours 2 F at 1.81–1.84 Å
Ho ×4 at 0.7117 0.1470 0.3777; neighbours 5 F at 2.25–2.57 Å
Ho ×4 at 0.8437 0.3539 0.0876; neighbours 5 F at 2.27–2.43 Å
F ×4 at 0.8945 0.1710 0.2427; neighbours 1 Li at 1.80 Å, 3 Ho at 2.30–2.57 Å
F ×4 at 0.7362 0.4699 0.7201; neighbours 1 Li at 1.84 Å, 2 Ho at 2.33 Å
F ×4 at 0.4525 0.0327 0.2414; neighbours 1 Li at 1.88 Å, 2 Ho at 2.25 Å
F ×4 at 0.1635 0.3315 0.5453; neighbours 1 Li at 1.81 Å, 3 Ho at 2.34–2.43 Å
Volume 62.1 Å³ per formula unit, formation energy -10.80 eV per formula unit

### RbGeCl3
Space group Pna2_1 (No. 33), 20 atoms in the conventional cell
Cell: a = 7.963 Å, b = 7.047 Å, c = 10.715 Å
Rb ×4 at 0.4109 0.9640 0.2492; neighbours 9 Cl at 3.29–3.93 Å
Ge ×4 at 0.4726 0.4845 0.4833; neighbours 3 Cl at 2.35–2.37 Å
Cl ×4 at 0.7821 0.3473 0.9507; neighbours 1 Ge at 2.37 Å, 3 Rb at 3.36–3.61 Å
Cl ×4 at 0.8326 0.3007 0.5321; neighbours 1 Ge at 2.36 Å, 3 Rb at 3.30–3.56 Å
Cl ×4 at 0.5067 0.4171 0.2695; neighbours 1 Ge at 2.35 Å, 3 Rb at 3.29–3.93 Å
Volume 150.3 Å³ per formula unit, formation energy -7.50 eV per formula unit

### MgCd
Space group P3m1 (No. 156), 6 atoms in the conventional cell
Cell: a = 3.193 Å, c = 14.573 Å
Mg ×1 at 0.6667 0.3333 0.9990; neighbours 6 Cd at 3.02 Å, 6 Mg at 3.19 Å
Mg ×1 at 0.3333 0.6667 0.5046; neighbours 3 Cd at 3.02 Å, 9 Mg at 3.16–3.19 Å
Mg ×1 at 0.6667 0.3333 0.3289; neighbours 3 Cd at 3.03 Å, 9 Mg at 3.16–3.19 Å
Cd ×1 at 0.3333 0.6667 0.8352; neighbours 3 Mg at 3.02 Å, 9 Cd at 3.05–3.19 Å
Cd ×1 at 0.6667 0.3333 0.6684; neighbours 3 Mg at 3.02 Å, 9 Cd at 3.05–3.19 Å
Cd ×1 at 0.3333 0.6667 0.1638; neighbours 6 Mg at 3.03 Å, 6 Cd at 3.19 Å
Volume 42.9 Å³ per formula unit, formation energy -0.05 eV per formula unit

### GdH6C6Cl3O9F6
Space group P2_1/c (No. 14), 124 atoms in the conventional cell
Cell: a = 9.059 Å, b = 19.096 Å, c = 10.258 Å, β = 115.06 °
Gd ×4 at 0.2104 0.5696 0.0368; neighbours 9 O at 2.34–3.15 Å
H ×4 at 0.5126 0.4912 0.2202; neighbours 1 O at 0.96 Å
H ×4 at 0.0185 0.7919 0.4806; neighbours 1 O at 0.96 Å
H ×4 at 0.4210 0.0386 0.3661; neighbours 1 O at 0.97 Å
H ×4 at 0.1661 0.7172 0.9383; neighbours 1 O at 0.98 Å
H ×4 at 0.4359 0.8815 0.8296; neighbours 1 O at 0.96 Å
H ×4 at 0.3135 0.6809 0.2811; neighbours 1 O at 0.98 Å
C ×4 at 0.8506 0.5470 0.7403; neighbours 2 O at 1.24 Å, 1 C at 1.55 Å
C ×4 at 0.6397 0.3219 0.1435; neighbours 2 O at 1.24–1.25 Å, 1 C at 1.55 Å
C ×4 at 0.8484 0.6481 0.1813; neighbours 2 F at 1.33 Å, 1 C at 1.54 Å, 1 Cl at 1.76 Å
C ×4 at 0.7722 0.9369 0.0771; neighbours 2 F at 1.34 Å, 1 C at 1.55 Å, 1 Cl at 1.77 Å
C ×4 at 0.8561 0.5792 0.1061; neighbours 2 O at 1.24 Å, 1 C at 1.54 Å
C ×4 at 0.5324 0.3262 0.2274; neighbours 2 F at 1.33 Å, 1 C at 1.55 Å, 1 Cl at 1.77 Å
Cl ×4 at 0.0004 0.6470 0.3589; neighbours 1 C at 1.76 Å
Cl ×4 at 0.6239 0.1167 0.8759; neighbours 1 C at 1.77 Å
Cl ×4 at 0.7383 0.6541 0.5486; neighbours 1 C at 1.77 Å
O ×4 at 0.2513 0.0343 0.4138; neighbours 1 C at 1.25 Å, 1 Gd at 2.46 Å
O ×4 at 0.2385 0.0168 0.7125; neighbours 1 C at 1.24 Å, 1 Gd at 2.38 Å
O ×4 at 0.9724 0.9260 0.5727; neighbours 1 C at 1.24 Å, 2 Gd at 2.34–3.15 Å
O ×4 at 0.5070 0.0343 0.3332; neighbours 2 H at 0.96 Å, 1 Gd at 2.43 Å
O ×4 at 0.8762 0.3097 0.0036; neighbours 2 H at 0.96–0.98 Å, 1 Gd at 2.41 Å
O ×4 at 0.3561 0.8774 0.4204; neighbours 1 C at 1.25 Å, 1 Gd at 2.35 Å
O ×4 at 0.0053 0.0664 0.6962; neighbours 1 C at 1.24 Å, 1 Gd at 2.36 Å
O ×4 at 0.3297 0.6325 0.2600; neighbours 2 H at 0.96 Å, 1 Gd at 2.40 Å
O ×4 at 0.2902 0.7345 0.8509; neighbours 1 C at 1.24 Å
F ×4 at 0.8698 0.9588 0.0178; neighbours 1 C at 1.34 Å
F ×4 at 0.1241 0.2974 0.8885; neighbours 1 C at 1.35 Å
F ×4 at 0.3706 0.4696 0.4910; neighbours 1 C at 1.34 Å
F ×4 at 0.6164 0.8510 0.3575; neighbours 1 C at 1.34 Å
F ×4 at 0.4882 0.7637 0.2250; neighbours 1 C at 1.33 Å
F ×4 at 0.7032 0.6579 0.1817; neighbours 1 C at 1.33 Å
Volume 401.9 Å³ per formula unit, formation energy -44.64 eV per formula unit


# Polymorphs of MgRu2Sn (±0.6 kcal/mol)

1) Cm, 64.2 Å³ per formula unit, relative energy 15.6 kcal/mol; a = 9.766 Å, b = 2.990 Å, c = 5.153 Å, β = 121.4 °
   Mg (0.010, 0.000, 0.843): 6 Ru at 2.66–2.77 Å, 4 Sn at 2.96–3.00 Å, 2 Mg at 2.99 Å
   Sn (0.990, 0.500, 0.328): 6 Ru at 2.68–2.72 Å, 4 Mg at 2.96–3.00 Å, 2 Sn at 2.99 Å
   Ru (0.746, 0.500, 0.433): 3 Mg at 2.70–2.77 Å, 3 Sn at 2.70 Å, 6 Ru at 2.79–3.18 Å
   Ru (0.254, 0.500, 0.897): 3 Mg at 2.66–2.70 Å, 3 Sn at 2.68–2.71 Å, 6 Ru at 2.79–3.18 Å

2) Fm-3m, 61.5 Å³ per formula unit, relative energy 0.0 kcal/mol; a = 6.267 Å
   Mg (0.000, 0.500, 0.000): 8 Ru at 2.71 Å, 6 Sn at 3.13 Å
   Sn (0.500, 0.500, 0.000): 8 Ru at 2.71 Å, 6 Mg at 3.13 Å
   Ru (0.250, 0.750, 0.750): 4 Sn at 2.71 Å, 4 Mg at 2.71 Å, 6 Ru at 3.13 Å